Crystal structures (calculated, ±0.05 eV/atom)

NaMg6CO8
Space group Cm (No. 8), 32 atoms in the conventional cell
Cell: a = 5.905 Å, b = 5.956 Å, c = 8.647 Å, β = 92.10 °
Na ×2 at 0.0183 0.0000 0.0048; neighbours 6 O at 2.13–2.27 Å
Mg ×2 at 0.0014 0.0000 0.5037; neighbours 6 O at 2.06–2.10 Å
Mg ×2 at 0.5002 0.0000 0.4912; neighbours 6 O at 1.96–2.50 Å
Mg ×4 at 0.2631 0.7534 0.7510; neighbours 6 O at 2.06–2.13 Å
Mg ×4 at 0.7387 0.2454 0.2495; neighbours 6 O at 2.09–2.31 Å
C ×2 at 0.5823 0.0000 0.9509; neighbours 3 O at 1.34–1.51 Å
O ×2 at 0.0113 0.0000 0.7421; neighbours 5 Mg at 2.06–2.11 Å, 1 Na at 2.27 Å
O ×2 at 0.9918 0.0000 0.2642; neighbours 5 Mg at 2.07–2.11 Å, 1 Na at 2.25 Å
O ×2 at 0.5143 0.0000 0.7807; neighbours 1 C at 1.51 Å, 5 Mg at 2.10–2.50 Å
O ×2 at 0.4850 0.0000 0.2649; neighbours 5 Mg at 1.96–2.10 Å
O ×4 at 0.6941 0.1895 0.9856; neighbours 1 C at 1.34 Å, 2 Mg at 2.12–2.31 Å, 2 Na at 2.13–2.22 Å
O ×4 at 0.2518 0.7501 0.5126; neighbours 6 Mg at 2.06–2.27 Å
Volume 151.9 Å³ per formula unit, formation energy -2.530 eV/atom

Li2V3H4P4O16
Space group P2_1/c (No. 14), 58 atoms in the conventional cell
Cell: a = 8.855 Å, b = 7.956 Å, c = 9.118 Å, β = 94.87 °
Li ×4 at 0.4198 0.3782 0.9209; neighbours 3 O at 1.91–2.00 Å
V ×2 at 0.0000 0.5000 0.0000; neighbours 6 O at 2.09–2.19 Å
V ×4 at 0.1373 0.1400 0.9902; neighbours 6 O at 2.09–2.17 Å
P ×4 at 0.6855 0.5681 0.7886; neighbours 4 O at 1.50–1.62 Å
P ×4 at 0.1153 0.7966 0.7863; neighbours 4 O at 1.51–1.61 Å
H ×4 at 0.6225 0.0397 0.8657; neighbours 1 O at 0.96 Å
H ×4 at 0.7602 0.0294 0.7697; neighbours 1 O at 0.99 Å
O ×4 at 0.8180 0.6309 0.8926; neighbours 1 P at 1.53 Å, 2 V at 2.09–2.13 Å
O ×4 at 0.7091 0.9721 0.8480; neighbours 2 H at 0.96–0.99 Å, 1 V at 2.12 Å
O ×4 at 0.0499 0.9202 0.8902; neighbours 1 P at 1.51 Å, 2 V at 2.09–2.12 Å
O ×4 at 0.5430 0.5602 0.8659; neighbours 1 P at 1.50 Å, 2 Li at 1.91–2.00 Å
O ×4 at 0.9815 0.2891 0.8589; neighbours 1 P at 1.52 Å, 2 V at 2.11 Å
O ×4 at 0.1490 0.6267 0.8548; neighbours 1 P at 1.51 Å, 1 V at 2.19 Å
O ×4 at 0.3286 0.1624 0.8571; neighbours 1 P at 1.52 Å, 1 Li at 1.96 Å, 1 V at 2.17 Å
O ×4 at 0.7247 0.3750 0.7504; neighbours 2 P at 1.61 Å
Volume 320.1 Å³ per formula unit, formation energy -2.237 eV/atom

MgMn6O10F2
Space group P1 (No. 1), 19 atoms in the conventional cell
Cell: a = 4.843 Å, b = 4.879 Å, c = 8.537 Å, α = 89.83 °, β = 89.66 °, γ = 81.32 °
Mg ×1 at 0.4914 0.0306 0.5005; neighbours 1 F at 1.85 Å, 5 O at 1.94–2.15 Å
Mn ×1 at 0.9982 0.0037 0.9902; neighbours 5 O at 1.79–1.95 Å, 1 F at 1.97 Å, 2 Mn at 2.67–2.80 Å
Mn ×1 at 0.9941 0.9872 0.6772; neighbours 5 O at 1.75–1.96 Å, 1 F at 2.03 Å, 1 Mn at 2.67 Å
Mn ×1 at 0.9984 0.9862 0.3180; neighbours 4 O at 1.84–2.00 Å, 2 F at 2.03–2.21 Å, 1 Mn at 2.80 Å
Mn ×1 at 0.4738 0.4815 0.1614; neighbours 5 O at 1.88–2.35 Å, 1 F at 2.42 Å
Mn ×1 at 0.5087 0.5105 0.8312; neighbours 6 O at 1.87–2.58 Å
Mn ×1 at 0.5656 0.5283 0.4949; neighbours 5 O at 1.89–2.10 Å
O ×1 at 0.1384 0.1819 0.8312; neighbours 3 Mn at 1.79–2.58 Å
O ×1 at 0.1374 0.1799 0.1582; neighbours 3 Mn at 1.84–2.35 Å
O ×1 at 0.3156 0.7075 0.9963; neighbours 3 Mn at 1.87–1.95 Å
O ×1 at 0.3557 0.7499 0.6562; neighbours 3 Mn at 1.94–1.97 Å, 1 Mg at 2.08 Å
O ×1 at 0.3606 0.7431 0.3368; neighbours 3 Mn at 1.90–1.99 Å, 1 Mg at 2.15 Å
O ×1 at 0.6615 0.2759 0.9939; neighbours 3 Mn at 1.88–1.94 Å
O ×1 at 0.6610 0.2674 0.6593; neighbours 3 Mn at 1.90–1.96 Å, 1 Mg at 2.04 Å
O ×1 at 0.6504 0.2623 0.3351; neighbours 3 Mn at 1.89–2.00 Å, 1 Mg at 2.03 Å
O ×1 at 0.8524 0.8006 0.8256; neighbours 3 Mn at 1.75–2.34 Å
O ×1 at 0.8574 0.8063 0.4980; neighbours 3 Mn at 1.94–2.10 Å, 1 Mg at 1.94 Å
F ×1 at 0.1357 0.2324 0.5119; neighbours 1 Mg at 1.85 Å, 2 Mn at 2.03–2.21 Å
F ×1 at 0.8299 0.7789 0.1452; neighbours 3 Mn at 1.97–2.42 Å
Volume 199.4 Å³ per formula unit, formation energy -2.081 eV/atom

YErAl2
Space group Fm-3m (No. 225), 16 atoms in the conventional cell
Cell: a = 7.112 Å
Y ×4 at 0.5000 0.5000 0.5000; neighbours 8 Al at 3.08 Å, 6 Er at 3.56 Å
Er ×4 at 0.5000 0.0000 0.5000; neighbours 8 Al at 3.08 Å, 6 Y at 3.56 Å
Al ×8 at 0.7500 0.7500 0.7500; neighbours 4 Er at 3.08 Å, 4 Y at 3.08 Å
Volume 89.9 Å³ per formula unit, formation energy -0.461 eV/atom
Same arrangement of atoms: BaHg2Tl, HoLuAl2, LaHg2In, SmDyTl2

Rh3Br
Space group I4/mmm (No. 139), 8 atoms in the conventional cell
Cell: a = 4.690 Å, c = 5.486 Å
Rh ×4 at 0.0000 0.5000 0.7500; neighbours 4 Br at 2.72 Å
Rh ×2 at 0.5000 0.5000 0.0000; neighbours 2 Br at 2.74 Å
Br ×2 at 0.0000 0.0000 0.0000; neighbours 10 Rh at 2.72–2.74 Å
Volume 60.3 Å³ per formula unit, formation energy 0.711 eV/atom

CsCdO3
Space group Pm-3m (No. 221), 5 atoms in the conventional cell
Cell: a = 4.502 Å
Cs ×1 at 0.5000 0.5000 0.5000; neighbours 12 O at 3.18 Å
Cd ×1 at 0.0000 0.0000 0.0000; neighbours 6 O at 2.25 Å
O ×3 at 0.0000 0.0000 0.5000; neighbours 2 Cd at 2.25 Å, 4 Cs at 3.18 Å
Volume 91.2 Å³ per formula unit, formation energy -0.365 eV/atom
Same arrangement of atoms: NiTbO3, EuNbO3, YMnO3, Ni3SbN